Crystal structure (computed, from a machine-learned potential, ±0.03 eV/atom)

Na3CrMo6O32
Space group P1 (No. 1), 42 atoms in the conventional cell
Cell: a = 6.511 Å, b = 9.837 Å, c = 10.894 Å, α = 63.64 °, β = 78.02 °, γ = 85.26 °
Na ×1 at 0.5021 0.4560 0.5024; neighbours 7 O at 2.36–2.96 Å
Na ×1 at 0.7632 0.0514 0.6238; neighbours 6 O at 2.32–3.01 Å
Na ×1 at 0.1698 0.7694 0.5388; neighbours 7 O at 2.31–3.00 Å
Cr ×1 at 0.0377 0.0148 0.0135; neighbours 6 O at 1.60–2.07 Å
Mo ×1 at 0.0379 0.6426 0.2812; neighbours 5 O at 1.70–2.09 Å
Mo ×1 at 0.9575 0.3478 0.7237; neighbours 5 O at 1.71–2.06 Å
Mo ×1 at 0.7333 0.8801 0.3503; neighbours 5 O at 1.71–2.10 Å
Mo ×1 at 0.2244 0.0673 0.7077; neighbours 6 O at 1.73–2.22 Å
Mo ×1 at 0.6490 0.1885 0.0230; neighbours 5 O at 1.67–2.53 Å
Mo ×1 at 0.3847 0.8100 0.9900; neighbours 5 O at 1.69–2.26 Å
O ×1 at 0.3076 0.9406 0.0663; neighbours 1 Mo at 1.81 Å, 1 Cr at 1.95 Å
O ×1 at 0.7522 0.0634 0.9492; neighbours 1 Mo at 1.77 Å, 1 Cr at 2.07 Å
O ×1 at 0.8955 0.8495 0.1763; neighbours 1 Cr at 1.91 Å, 2 Mo at 2.09 Å
O ×1 at 0.1467 0.1799 0.8352; neighbours 1 Cr at 1.93 Å, 2 Mo at 2.06–2.10 Å
O ×1 at 0.0122 0.1309 0.0820; neighbours 1 Cr at 1.60 Å, 1 Mo at 2.53 Å
O ×1 at 0.0971 0.9151 0.8990; neighbours 1 Cr at 1.87 Å, 2 Mo at 2.00–2.26 Å
O ×1 at 0.1743 0.6607 0.1006; neighbours 2 Mo at 1.89–1.92 Å
O ×1 at 0.8255 0.3519 0.9033; neighbours 2 Mo at 1.85–1.98 Å
O ×1 at 0.9507 0.7404 0.4097; neighbours 2 Mo at 1.89–2.00 Å, 1 Na at 2.31 Å
O ×1 at 0.0045 0.2111 0.6363; neighbours 2 Mo at 1.94 Å, 1 Na at 2.38 Å
O ×1 at 0.6294 0.0703 0.2117; neighbours 2 Mo at 1.84–1.99 Å
O ×1 at 0.4730 0.9105 0.8031; neighbours 2 Mo at 1.81–2.22 Å, 1 Na at 2.41 Å
O ×1 at 0.6021 0.7226 0.0494; neighbours 1 Mo at 1.69 Å
O ×1 at 0.4091 0.2436 0.9878; neighbours 1 Mo at 1.67 Å
O ×1 at 0.2465 0.5625 0.3616; neighbours 1 Mo at 1.71 Å, 1 Na at 2.36 Å
O ×1 at 0.7358 0.4155 0.6539; neighbours 1 Mo at 1.72 Å, 1 Na at 2.36 Å
O ×1 at 0.8477 0.5074 0.3436; neighbours 1 Mo at 1.70 Å, 1 Na at 2.47 Å
O ×1 at 0.1396 0.4919 0.6420; neighbours 1 Mo at 1.71 Å, 2 Na at 2.46–2.62 Å
O ×1 at 0.5127 0.7671 0.4195; neighbours 1 Mo at 1.71 Å, 2 Na at 2.34–2.78 Å
O ×1 at 0.4458 0.1788 0.6080; neighbours 1 Mo at 1.74 Å, 2 Na at 2.32–2.47 Å
O ×1 at 0.7508 0.9597 0.4594; neighbours 1 Mo at 1.71 Å, 1 Na at 2.35 Å
O ×1 at 0.1669 0.9637 0.6250; neighbours 1 Mo at 1.73 Å, 2 Na at 2.47–2.70 Å
O ×1 at 0.4757 0.3830 0.1803; neighbours 1 O at 1.21 Å
O ×1 at 0.4305 0.5834 0.8543; neighbours 1 O at 1.20 Å
O ×1 at 0.9124 0.4113 0.1244; neighbours 1 O at 1.20 Å
O ×1 at 0.8565 0.7176 0.7470; neighbours 1 O at 1.21 Å, 2 Na at 2.61–3.01 Å
O ×1 at 0.0892 0.4154 0.0617; neighbours 1 O at 1.20 Å
O ×1 at 0.9304 0.6707 0.8512; neighbours 1 O at 1.21 Å
O ×1 at 0.5111 0.3354 0.2966; neighbours 1 O at 1.21 Å, 1 Na at 2.96 Å
O ×1 at 0.4318 0.6379 0.7309; neighbours 1 O at 1.20 Å, 1 Na at 2.77 Å
O ×1 at 0.0926 0.1869 0.3547; neighbours 1 O at 1.21 Å
O ×1 at 0.1845 0.0932 0.3215; neighbours 1 O at 1.21 Å, 1 Na at 3.00 Å
Volume 611.6 Å³ per formula unit, formation energy -1.440 eV/atom

Crystal structures (±5 kJ/mol per atom)

### Li2ZnSn
Space group Fm-3m (No. 225), 16 atoms in the conventional cell
Cell: a = 6.413 Å
Li ×8 at 0.7500 0.2500 0.2500; neighbours 4 Sn at 2.78 Å, 4 Zn at 2.78 Å
Zn ×4 at 0.5000 0.5000 0.5000; neighbours 8 Li at 2.78 Å, 6 Sn at 3.21 Å
Sn ×4 at 0.0000 0.5000 0.5000; neighbours 8 Li at 2.78 Å, 6 Zn at 3.21 Å
Volume 65.9 Å³ per formula unit, formation energy -105 kJ/mol
Same arrangement of atoms: Mg2ErTm, Li2CdPb, SmDyTl2, NaGdTl2

---

### ZrPdAs
Space group Pmmn (No. 59), 30 atoms in the conventional cell, origin choice 2
Cell: a = 3.880 Å, b = 19.350 Å, c = 6.712 Å
Zr ×4 at 0.2500 0.4313 0.0291; neighbours 5 As at 2.76–2.88 Å, 5 Pd at 2.99–3.16 Å, 7 Zr at 3.31–3.88 Å
Zr ×2 at 0.7500 0.7500 0.8496; neighbours 5 As at 2.74–2.79 Å, 6 Pd at 2.96–3.05 Å, 6 Zr at 3.53–3.88 Å
Zr ×4 at 0.7500 0.6269 0.4611; neighbours 5 As at 2.74–2.83 Å, 7 Pd at 3.01–3.11 Å, 5 Zr at 3.48–3.88 Å
As ×4 at 0.7500 0.1510 0.2402; neighbours 3 Pd at 2.48–2.52 Å, 6 Zr at 2.79–2.88 Å
As ×2 at 0.2500 0.2500 0.7418; neighbours 6 Pd at 2.60 Å, 3 Zr at 2.74 Å
As ×4 at 0.7500 0.0524 0.7394; neighbours 4 Pd at 2.52–2.65 Å, 5 Zr at 2.76–2.81 Å
Pd ×4 at 0.7500 0.1738 0.8759; neighbours 4 As at 2.48–2.60 Å, 2 Pd at 2.95–3.02 Å, 6 Zr at 2.99–3.11 Å
Pd ×4 at 0.2500 0.9726 0.6492; neighbours 4 As at 2.51–2.65 Å, 2 Pd at 2.98 Å, 6 Zr at 3.01–3.16 Å
Pd ×2 at 0.2500 0.7500 0.5161; neighbours 4 As at 2.52–2.60 Å, 6 Zr at 2.96–3.09 Å, 2 Pd at 3.02 Å
Volume 50.4 Å³ per formula unit, formation energy -307 kJ/mol

---

### MgTi4S8
Space group R-3m (No. 166), 39 atoms in the conventional cell
Cell: a = 6.800 Å, c = 18.208 Å
Mg ×3 at 0.3333 0.6667 0.1667; neighbours 6 S at 2.53 Å
Ti ×9 at 0.1667 0.8333 0.3333; neighbours 6 S at 2.42–2.45 Å
Ti ×3 at 0.6667 0.3333 0.3333; neighbours 6 S at 2.43 Å
S ×18 at 0.1655 0.8345 0.0797; neighbours 3 Ti at 2.43–2.45 Å, 1 Mg at 2.53 Å
S ×6 at 0.6667 0.3333 0.0779; neighbours 3 Ti at 2.42 Å
Volume 243.1 Å³ per formula unit, formation energy -1902 kJ/mol
Same arrangement of atoms: MgFe4S8, ZnFe4S8, ZnTi4S8, MgNi4S8

---

### LuRu
Space group Pm-3m (No. 221), 2 atoms in the conventional cell
Cell: a = 3.303 Å
Lu ×1 at 0.0000 0.0000 0.0000; neighbours 8 Ru at 2.86 Å, 18 Lu at 3.30–4.67 Å
Ru ×1 at 0.5000 0.5000 0.5000; neighbours 8 Lu at 2.86 Å, 6 Ru at 3.30 Å
Volume 36.0 Å³ per formula unit, formation energy -77 kJ/mol
Same arrangement of atoms: HoIr